Crystal structures (calculated, machine-learned potential, ±0.05 eV per atom)

### Tm6Co2In
Space group Immm (No. 71), 36 atoms in the conventional cell
Cell: a = 9.237 Å, b = 9.339 Å, c = 9.875 Å
Tm ×8 at 0.0000 0.2121 0.2343
Tm ×8 at 0.2868 0.1891 0.0000
Tm ×8 at 0.3002 0.0000 0.3159
In ×2 at 0.0000 0.0000 0.5000
In ×2 at 0.5000 0.5000 0.5000
Co ×4 at 0.5000 0.8734 0.5000
Co ×4 at 0.0000 0.5000 0.6139
Volume 213.0 Å³ per formula unit, formation energy -2.74 eV per formula unit

### Tm8CoIn3
Space group P6_3mc (No. 186), 24 atoms in the conventional cell
Cell: a = 10.178 Å, c = 6.799 Å
Tm ×6 at 0.0643 0.5322 0.0145
Tm ×6 at 0.3555 0.1778 0.2228
Tm ×2 at 0.3333 0.6667 0.3996
Tm ×2 at 0.0000 0.0000 0.0000
In ×6 at 0.6730 0.8365 0.2588
Co ×2 at 0.3333 0.6667 0.7911
Volume 305.0 Å³ per formula unit, formation energy -5.09 eV per formula unit

### Tm2CoIn8
Space group P4/mmm (No. 123), 11 atoms in the conventional cell
Cell: a = 4.509 Å, c = 11.864 Å
Tm ×2 at 0.5000 0.5000 0.3080
In ×4 at 0.5000 0.0000 0.1211
In ×2 at 0.0000 0.0000 0.6922
In ×2 at 0.5000 0.0000 0.5000
Co ×1 at 0.5000 0.5000 0.0000
Volume 241.2 Å³ per formula unit, formation energy -4.41 eV per formula unit

### Tm10Co9In20
Space group P4/nmm (No. 129), 78 atoms in the conventional cell, origin choice 2
Cell: a = 13.083 Å, c = 9.107 Å
Tm ×8 at 0.4531 0.4531 0.7275
Tm ×8 at 0.2500 0.9734 0.2308
Tm ×2 at 0.7500 0.7500 0.3623
Tm ×2 at 0.7500 0.7500 0.8348
In ×8 at 0.3777 0.8777 0.5000
In ×8 at 0.8811 0.6189 0.5890
In ×8 at 0.3663 0.7500 0.2317
In ×8 at 0.5947 0.0947 0.0000
In ×8 at 0.2500 0.4171 0.9062
Co ×8 at 0.9056 0.5944 0.8930
Co ×8 at 0.5239 0.7500 0.4060
Co ×2 at 0.2500 0.7500 0.0000
Volume 779.4 Å³ per formula unit, formation energy -17.03 eV per formula unit

### YCo2In
Space group Pmma (No. 51), 8 atoms in the conventional cell
Cell: a = 4.978 Å, b = 4.024 Å, c = 7.084 Å
Y ×2 at 0.7500 0.0000 0.7103
In ×2 at 0.7500 0.5000 0.3499
Co ×2 at 0.0000 0.5000 0.0000
Co ×2 at 0.7500 0.0000 0.0907
Volume 71.0 Å³ per formula unit, formation energy -1.28 eV per formula unit

### Y2CoIn8
Space group P4/mmm (No. 123), 11 atoms in the conventional cell
Cell: a = 4.529 Å, c = 11.949 Å
Y ×2 at 0.5000 0.5000 0.6925
In ×4 at 0.0000 0.5000 0.8801
In ×2 at 0.0000 0.5000 0.5000
In ×2 at 0.0000 0.0000 0.6929
Co ×1 at 0.5000 0.5000 0.0000
Volume 245.1 Å³ per formula unit, formation energy -4.60 eV per formula unit